Relaxed crystal structures (computed, ±1.2 kcal/mol per atom)

K3SbS4
Space group Cmc2_1 (No. 36), 32 atoms in the conventional cell
Cell: a = 10.555 Å, b = 11.248 Å, c = 7.627 Å
K ×4 at 0.0000 0.3003 0.0203; neighbours 7 S at 3.10–3.65 Å
K ×8 at 0.2784 0.4671 0.5118; neighbours 6 S at 3.16–3.37 Å
Sb ×4 at 0.0000 0.2437 0.5191; neighbours 4 S at 2.33 Å
S ×4 at 0.0000 0.5715 0.1606; neighbours 1 Sb at 2.34 Å, 4 K at 3.10–3.23 Å
S ×4 at 0.0000 0.9091 0.2273; neighbours 1 Sb at 2.34 Å, 5 K at 3.18–3.26 Å
S ×8 at 0.8197 0.7726 0.8434; neighbours 1 Sb at 2.33 Å, 5 K at 3.16–3.65 Å
Volume 226.4 Å³ per formula unit, formation energy -198 kcal/mol

---

Na2LaCeTi4O12
Space group C2 (No. 5), 40 atoms in the conventional cell
Cell: a = 9.371 Å, b = 5.438 Å, c = 9.417 Å, β = 109.58 °
Na ×4 at 0.7503 0.6250 0.7491; neighbours 12 O at 2.42–3.04 Å
La ×2 at 0.5000 0.1253 0.5000; neighbours 12 O at 2.42–3.04 Å
Ce ×2 at 0.5000 0.6248 0.0000; neighbours 12 O at 2.38–3.05 Å
Ti ×4 at 0.6255 0.6258 0.3745; neighbours 6 O at 1.94 Å
Ti ×4 at 0.1263 0.6246 0.8762; neighbours 6 O at 1.93–1.95 Å
O ×4 at 0.2498 0.1799 0.2491; neighbours 2 Ti at 1.94 Å, 2 Na at 2.42–3.02 Å, 1 Ce at 2.72 Å, 1 La at 2.73 Å
O ×4 at 0.2507 0.3486 0.5267; neighbours 2 Ti at 1.94 Å, 2 Na at 2.42–3.00 Å, 2 La at 2.72 Å
O ×4 at 0.2493 0.8463 0.0282; neighbours 2 Ti at 1.93 Å, 2 Na at 2.42–3.04 Å, 2 Ce at 2.72 Å
O ×4 at 0.0002 0.9040 0.2200; neighbours 2 Ti at 1.95 Å, 1 Ce at 2.39 Å, 2 Na at 2.72–2.74 Å, 1 La at 3.04 Å
O ×4 at 0.9998 0.4032 0.7225; neighbours 2 Ti at 1.94 Å, 1 La at 2.42 Å, 2 Na at 2.72–2.73 Å, 1 Ce at 3.02 Å
O ×2 at 0.5000 0.5720 0.5000; neighbours 2 Ti at 1.95 Å, 2 La at 2.43–3.01 Å, 2 Na at 2.72 Å
O ×2 at 0.0000 0.5630 0.0000; neighbours 2 Ti at 1.95 Å, 2 Ce at 2.38–3.05 Å, 2 Na at 2.73 Å
Volume 226.1 Å³ per formula unit, formation energy -1526 kcal/mol

---

ZnTi2N2
Space group P-4m2 (No. 115), 5 atoms in the conventional cell
Cell: a = 3.128 Å, c = 7.580 Å
Ti ×2 at 0.5000 0.5000 0.6901; neighbours 2 N at 1.89 Å, 1 Ti at 2.88 Å
Zn ×1 at 0.0000 0.0000 0.0000; neighbours 4 N at 2.02 Å
N ×2 at 0.5000 0.0000 0.1694; neighbours 2 Ti at 1.89 Å, 2 Zn at 2.02 Å
Volume 74.1 Å³ per formula unit, formation energy -37 kcal/mol

---

Ba3Cr2N4
Space group C2/c (No. 15), 36 atoms in the conventional cell
Cell: a = 12.083 Å, b = 8.936 Å, c = 5.731 Å, β = 93.74 °
Ba ×8 at 0.6255 0.3691 0.5549; neighbours 7 N at 2.70–3.26 Å
Ba ×4 at 0.5000 0.1002 0.2500; neighbours 6 N at 2.70–3.10 Å
Cr ×8 at 0.2894 0.8754 0.0675; neighbours 4 N at 1.88–1.94 Å, 1 Cr at 2.54 Å
N ×8 at 0.6400 0.3073 0.0303; neighbours 2 Cr at 1.90–1.94 Å, 5 Ba at 2.77–3.26 Å
N ×8 at 0.3123 0.9616 0.3662; neighbours 2 Cr at 1.88 Å, 5 Ba at 2.70–3.17 Å
Volume 154.4 Å³ per formula unit, formation energy -116 kcal/mol

---

Na4Ag
Space group P-1 (No. 2), 10 atoms in the conventional cell
Cell: a = 6.048 Å, b = 7.236 Å, c = 7.918 Å, α = 77.28 °, β = 76.51 °, γ = 79.39 °
Na ×2 at 0.2536 0.1196 0.9350; neighbours 1 Ag at 2.97 Å, 8 Na at 3.42–3.81 Å
Na ×2 at 0.1558 0.6222 0.3057; neighbours 3 Ag at 3.08–3.29 Å, 8 Na at 3.49–3.93 Å
Na ×2 at 0.7336 0.3572 0.1981; neighbours 2 Ag at 3.06–3.14 Å, 9 Na at 3.67–3.99 Å
Na ×2 at 0.2689 0.0603 0.3986; neighbours 2 Ag at 2.98–3.15 Å, 10 Na at 3.42–3.99 Å
Ag ×2 at 0.5931 0.6658 0.4276; neighbours 1 Ag at 2.74 Å, 8 Na at 2.97–3.29 Å
Volume 162.7 Å³ per formula unit, formation energy 6 kcal/mol

---

CsTbO3
Space group Pm-3m (No. 221), 5 atoms in the conventional cell
Cell: a = 4.344 Å
Cs ×1 at 0.0000 0.0000 0.0000; neighbours 12 O at 3.07 Å
Tb ×1 at 0.5000 0.5000 0.5000; neighbours 6 O at 2.17 Å
O ×3 at 0.5000 0.5000 0.0000; neighbours 2 Tb at 2.17 Å, 4 Cs at 3.07 Å
Volume 82.0 Å³ per formula unit, formation energy -261 kcal/mol
Same arrangement of atoms: CaCuO3, SrSbO3, BaYbO3, SrOsO3

---

K2HgTiF6
Space group Fm-3m (No. 225), 40 atoms in the conventional cell
Cell: a = 9.345 Å
K ×8 at 0.7500 0.7500 0.2500; neighbours 12 F at 3.34 Å
Ti ×4 at 0.5000 0.5000 0.0000; neighbours 6 F at 1.86 Å
Hg ×4 at 0.0000 0.5000 0.0000
F ×24 at 0.0000 0.5000 0.6987; neighbours 1 Ti at 1.86 Å, 4 K at 3.34 Å
Volume 204.0 Å³ per formula unit, formation energy -666 kcal/mol

---

Dy2TiSi2
Space group C2/m (No. 12), 10 atoms in the conventional cell
Cell: a = 5.419 Å, b = 4.369 Å, c = 9.115 Å, β = 95.50 °
Dy ×4 at 0.7413 0.0000 0.8409; neighbours 4 Si at 2.83–3.61 Å, 3 Ti at 3.25–4.15 Å, 10 Dy at 3.48–4.37 Å
Ti ×2 at 0.5000 0.0000 0.5000; neighbours 6 Si at 2.54–2.63 Å, 6 Dy at 3.25–4.15 Å, 4 Ti at 3.48 Å
Si ×4 at 0.8736 0.0000 0.3512; neighbours 3 Ti at 2.54–2.63 Å, 4 Dy at 2.83–3.61 Å
Volume 107.4 Å³ per formula unit, formation energy -45 kcal/mol